GNi, G = Dy, Ho, Er, Tm, Yb and Lu, space group Pnma (No. 62) (calculated, ±5 kJ/mol per atom)

| compound | a (Å) | b (Å) | c (Å) | volume per formula unit (Å³) | formation energy (kJ/mol) |
| --- | --- | --- | --- | --- | --- |
| DyNi | 6.946 | 4.176 | 5.411 | 39.2 | -82 |
| HoNi | 6.891 | 4.183 | 5.375 | 38.7 | -85 |
| ErNi | 6.878 | 4.152 | 5.370 | 38.3 | -87 |
| TmNi | 6.859 | 4.136 | 5.354 | 38.0 | -87 |
| YbNi | 7.144 | 3.985 | 5.448 | 38.8 | -38 |
| LuNi | 6.832 | 4.092 | 5.332 | 37.3 | -90 |

---

RNi2, R = La, Sm, Tb, Dy, Er, Tm and Yb, space group Fd-3m (No. 227) (±0.05 eV/atom)

compound,a (Å),volume per formula unit (Å³),energy of formation (eV/atom)
LaNi2,7.366,50.0,-0.286
SmNi2,7.201,46.7,-0.397
TbNi2,7.157,45.8,-0.424
DyNi2,7.135,45.4,-0.443
ErNi2,7.100,44.7,-0.464
TmNi2,7.085,44.5,-0.472
YbNi2,7.083,44.4,-0.289

---

TNi2Al3, T = Sm, Gd, Tb, Dy, Ho, Tm and Lu, space group P6/mmm (No. 191) (±5 kJ/mol per atom)

| compound | a (Å) | c (Å) | T–Ni distance (Å) | formation energy (kJ/mol) |
| --- | --- | --- | --- | --- |
| SmNi2Al3 | 9.050 | 4.075 | 2.85 | -373 |
| GdNi2Al3 | 9.026 | 4.059 | 2.84 | -376 |
| TbNi2Al3 | 8.999 | 4.053 | 2.83 | -381 |
| DyNi2Al3 | 8.977 | 4.052 | 2.83 | -384 |
| HoNi2Al3 | 8.960 | 4.048 | 2.82 | -386 |
| TmNi2Al3 | 8.933 | 4.040 | 2.81 | -383 |
| LuNi2Al3 | 8.907 | 4.029 | 2.80 | -380 |

---

QNi5Si3, Q = Dy, Ho, Er and Tm, space group Pnma (No. 62)

| compound | a (Å) | b (Å) | c (Å) | volume per formula unit (Å³) | Q–Si distance (Å) | formation energy (kJ/mol) |
| --- | --- | --- | --- | --- | --- | --- |
| DyNi5Si3 | 18.601 | 3.774 | 6.603 | 115.9 | 2.90 | -617 |
| HoNi5Si3 | 18.574 | 3.766 | 6.603 | 115.5 | 2.89 | -618 |
| ErNi5Si3 | 18.550 | 3.760 | 6.599 | 115.1 | 2.88 | -619 |
| TmNi5Si3 | 18.531 | 3.753 | 6.596 | 114.7 | 2.88 | -616 |